Lowest-energy products of mixtures of solids, 0 K (calculated, from a machine-learned potential)

Nb2O5 + Re2O7: no products of lower energy found
OsBr4 + 2 Tl → Os + 2 TlBr2   -3.46 ± 0.14 eV


EuS + Os: no products of lower energy found
CrBr3 + LaBr3: no products of lower energy found
Hg2Br2 + NiBr2: no products of lower energy found
SiS2 + 2 Ru = RuS2 + RuSi   -0.99 ± 0.17 eV
Tm2S3 + Tb2S3: no products of lower energy found
SnSe + 2 Na = Sn + Na2Se   -2.81 ± 0.15 eV